Crystal structures (calculated, from a machine-learned potential, ±0.05 eV/atom)

### AgCr4InSe8
Space group F-43m (No. 216), 56 atoms in the conventional cell
Cell: a = 10.680 Å
Cr ×16 at 0.3790 0.3790 0.6210; neighbours 6 Se at 2.49–2.58 Å
In ×4 at 0.0000 0.5000 0.5000; neighbours 4 Se at 2.57 Å
Ag ×4 at 0.2500 0.7500 0.7500; neighbours 4 Se at 2.56 Å
Se ×16 at 0.6388 0.1388 0.3612; neighbours 1 In at 2.57 Å, 3 Cr at 2.58 Å
Se ×16 at 0.6117 0.6117 0.3883; neighbours 3 Cr at 2.49 Å, 1 Ag at 2.56 Å
Volume 304.6 Å³ per formula unit, formation energy -0.685 eV/atom

### KAgCr2O7
Space group Pnma (No. 62), 44 atoms in the conventional cell
Cell: a = 15.055 Å, b = 5.892 Å, c = 7.371 Å
K ×4 at 0.7914 0.2500 0.6441; neighbours 10 O at 2.70–3.23 Å
Cr ×4 at 0.9420 0.7500 0.8087; neighbours 4 O at 1.60–1.77 Å
Cr ×4 at 0.8517 0.2500 0.1738; neighbours 4 O at 1.60–1.78 Å
Ag ×4 at 0.4498 0.7500 0.1460; neighbours 6 O at 2.30–2.75 Å
O ×8 at 0.1555 0.5251 0.6977; neighbours 1 Cr at 1.63 Å, 1 Ag at 2.30 Å, 2 K at 2.86–2.96 Å
O ×4 at 0.6397 0.2500 0.4480; neighbours 1 Cr at 1.60 Å, 1 K at 2.70 Å
O ×8 at 0.0593 0.0234 0.3202; neighbours 1 Cr at 1.64 Å, 2 Ag at 2.32–2.75 Å, 1 K at 2.78 Å
O ×4 at 0.2254 0.7500 0.9764; neighbours 1 Cr at 1.60 Å, 3 K at 2.81–3.23 Å
O ×4 at 0.5424 0.7500 0.5665; neighbours 2 Cr at 1.77 Å
Volume 163.5 Å³ per formula unit, formation energy -1.596 eV/atom

### AgMgCr3O8
Space group P1 (No. 1), 13 atoms in the conventional cell
Cell: a = 5.167 Å, b = 5.193 Å, c = 6.508 Å, α = 89.17 °, β = 89.69 °, γ = 65.15 °
Mg ×1 at 0.6629 0.6629 0.2577; neighbours 4 O at 1.97–2.01 Å
Cr ×1 at 0.0057 0.9934 0.4974; neighbours 6 O at 1.95–2.02 Å
Cr ×1 at 0.3476 0.3502 0.2715; neighbours 4 O at 1.60–1.83 Å
Cr ×1 at 0.6448 0.6362 0.7339; neighbours 4 O at 1.68–1.78 Å
Ag ×1 at 0.0029 0.9923 0.9894; neighbours 6 O at 2.33–2.48 Å
O ×1 at 0.2511 0.7302 0.2874; neighbours 2 Cr at 1.83–1.98 Å, 1 Mg at 2.01 Å, 1 Ag at 2.40 Å
O ×1 at 0.7284 0.2535 0.2881; neighbours 2 Cr at 1.82–2.02 Å, 1 Mg at 2.01 Å, 1 Ag at 2.46 Å
O ×1 at 0.7035 0.7436 0.9656; neighbours 1 Cr at 1.69 Å, 1 Mg at 1.97 Å, 1 Ag at 2.40 Å
O ×1 at 0.7705 0.7760 0.5237; neighbours 2 Cr at 1.78–1.98 Å, 1 Mg at 1.99 Å
O ×1 at 0.2274 0.2197 0.4633; neighbours 2 Cr at 1.65–1.97 Å
O ×1 at 0.2669 0.2884 0.0466; neighbours 1 Cr at 1.60 Å, 1 Ag at 2.48 Å
O ×1 at 0.7933 0.2819 0.7057; neighbours 2 Cr at 1.68–1.99 Å, 1 Ag at 2.33 Å
O ×1 at 0.2827 0.7593 0.7012; neighbours 2 Cr at 1.72–1.95 Å, 1 Ag at 2.37 Å
Volume 158.4 Å³ per formula unit, formation energy -1.791 eV/atom

### Ag2MgCr2O8
Space group P-1 (No. 2), 13 atoms in the conventional cell
Cell: a = 5.041 Å, b = 6.117 Å, c = 6.224 Å, α = 68.83 °, β = 83.28 °, γ = 81.65 °
Mg ×1 at 0.5000 0.5000 0.0000; neighbours 6 O at 2.03–2.13 Å
Cr ×2 at 0.1486 0.3208 0.8140; neighbours 4 O at 1.63–1.67 Å
Ag ×2 at 0.7371 0.0879 0.5965; neighbours 6 O at 2.21–2.72 Å
O ×2 at 0.2738 0.5799 0.7066; neighbours 1 Cr at 1.67 Å, 1 Mg at 2.13 Å, 1 Ag at 2.22 Å
O ×2 at 0.7121 0.7966 0.9335; neighbours 1 Cr at 1.67 Å, 1 Mg at 2.13 Å, 1 Ag at 2.21 Å
O ×2 at 0.1821 0.6476 0.1532; neighbours 1 Cr at 1.65 Å, 1 Mg at 2.03 Å, 1 Ag at 2.71 Å
O ×2 at 0.2398 0.1614 0.6506; neighbours 1 Cr at 1.63 Å, 3 Ag at 2.49–2.72 Å
Volume 176.7 Å³ per formula unit, formation energy -1.533 eV/atom

### AgCr2N3
Space group P-1 (No. 2), 6 atoms in the conventional cell
Cell: a = 2.879 Å, b = 2.948 Å, c = 8.688 Å, α = 80.91 °, β = 80.69 °, γ = 60.79 °
Cr ×2 at 0.6894 0.2698 0.8496; neighbours 6 N at 1.86–2.26 Å
Ag ×1 at 0.5000 0.0000 0.5000; neighbours 2 N at 2.09 Å
N ×1 at 0.0000 0.5000 0.0000; neighbours 6 Cr at 2.05–2.26 Å
N ×2 at 0.4066 0.9366 0.7452; neighbours 3 Cr at 1.86–1.94 Å, 1 Ag at 2.09 Å
Volume 63.2 Å³ per formula unit, formation energy 0.004 eV/atom

### Ag2Cr3NbS8
Space group P222_1 (No. 17), 28 atoms in the conventional cell
Cell: a = 7.281 Å, b = 10.054 Å, c = 7.245 Å
Nb ×2 at 0.9551 0.0000 0.5000; neighbours 6 S at 2.35–2.65 Å
Cr ×4 at 0.2542 0.7467 0.7539; neighbours 6 S at 2.36–2.48 Å
Cr ×2 at 0.4976 0.5000 0.5000; neighbours 6 S at 2.40–2.41 Å
Ag ×2 at 0.5000 0.8572 0.2500; neighbours 4 S at 2.40–2.47 Å
Ag ×2 at 0.0000 0.6163 0.2500; neighbours 4 S at 2.43–2.49 Å
S ×4 at 0.2820 0.4874 0.2476; neighbours 3 Cr at 2.36–2.41 Å, 1 Ag at 2.43 Å
S ×4 at 0.2321 0.9926 0.7363; neighbours 2 Nb at 2.35–2.65 Å, 1 Ag at 2.47 Å, 1 Cr at 2.48 Å
S ×4 at 0.4971 0.7369 0.5359; neighbours 3 Cr at 2.37–2.40 Å, 1 Ag at 2.40 Å
S ×4 at 0.0047 0.2381 0.4726; neighbours 1 Nb at 2.43 Å, 2 Cr at 2.45–2.47 Å, 1 Ag at 2.49 Å
Volume 265.1 Å³ per formula unit, formation energy -0.760 eV/atom